## Relaxed crystal structure (computed, ±0.05 eV per atom)

TiH2SO6
Space group P2_12_12_1 (No. 19), 40 atoms in the conventional cell
Cell: a = 5.087 Å, b = 8.594 Å, c = 9.761 Å
Ti ×4; neighbours 6 O at 1.69–2.12 Å
H ×4; neighbours 1 O at 0.98 Å
H ×4; neighbours 1 O at 0.97 Å
S ×4; neighbours 4 O at 1.45–1.49 Å
O ×4; neighbours 2 Ti at 1.69–1.95 Å
O ×4; neighbours 1 S at 1.45 Å
O ×4; neighbours 1 S at 1.49 Å, 1 Ti at 1.97 Å
O ×4; neighbours 1 S at 1.45 Å, 1 Ti at 2.12 Å
O ×4; neighbours 1 S at 1.48 Å, 1 Ti at 2.00 Å
O ×4; neighbours 2 H at 0.97 Å, 1 Ti at 2.06 Å
Volume 106.7 Å³ per formula unit, formation energy -19.30 eV per formula unit